Isostructural Li3Fe3GO8, G = Ti, Cr, Mn, Co, Ni and Cu, R-3m (No. 166) (computed, ±3 kJ/mol per atom)

| compound | a (Å) | c (Å) | formation energy (kJ/mol) |
| --- | --- | --- | --- |
| Li3Fe3TiO8 | 5.882 | 14.491 | -3161 |
| Li3Fe3CrO8 | 5.845 | 14.389 | -2808 |
| Li3Fe3MnO8 | 5.835 | 14.391 | -2812 |
| Li3Fe3CoO8 | 5.814 | 14.318 | -2535 |
| Li3Fe3NiO8 | 5.814 | 14.329 | -2511 |
| Li3Fe3CuO8 | 5.823 | 14.374 | -2286 |

* * *

Crystal structures of Li4Fe2O5 (±1.7 kcal/mol)

1) P2_1/c, 111.4 Å³ per formula unit, energy above the lowest 12.5 kcal/mol; a = 7.514 Å, b = 5.420 Å, c = 12.113 Å, β = 115.4 °
   Li: 3 to 4 O at 1.86–2.20 Å
   Fe: 4 to 5 O at 1.85–2.06 Å
   O: 1 to 3 Fe at 1.85–2.06 Å, 1 to 5 Li at 1.86–2.20 Å
2) P2_1/c, 110.7 Å³ per formula unit, energy above the lowest 0.0 kcal/mol; a = 8.375 Å, b = 5.118 Å, c = 10.908 Å, β = 108.7 °
   Li: 4 O at 1.88–2.27 Å
   Fe: 4 O at 1.85–1.90 Å
   O: 1 to 2 Fe at 1.85–1.90 Å, 2 to 5 Li at 1.88–2.27 Å

* * *

Relaxed crystal structure (±0.03 eV per atom)

LiFeO2
Space group Fd-3m (No. 227), 64 atoms in the conventional cell, origin choice 2
Cell: a = 8.298 Å
Li ×16 at 0.7500 0.0000 0.2500
Fe ×16 at 0.5000 0.7500 0.2500
O ×32 at 0.7434 0.5066 0.0066
Volume 35.7 Å³ per formula unit, formation energy -7.85 eV per formula unit
Same arrangement of atoms: MgMnO2, LiTiO2, CaMnO2, RbTlCl2

* * *

Relaxed crystal structure (±3 kJ/mol per atom)

### LiFe2O4
Space group R-3m (No. 166), 42 atoms in the conventional cell
Cell: a = 5.867 Å, c = 14.187 Å
Li ×6 at 0.0000 0.0000 0.1315; neighbours 4 O at 1.88–1.99 Å
Fe ×9 at 0.1667 0.8333 0.3333; neighbours 6 O at 1.96–2.02 Å
Fe ×3 at 0.3333 0.6667 0.1667; neighbours 6 O at 1.88 Å
O ×18 at 0.2950 0.1475 0.4199; neighbours 3 Fe at 1.88–2.02 Å, 1 Li at 1.99 Å
O ×6 at 0.0000 0.0000 0.2642; neighbours 1 Li at 1.88 Å, 3 Fe at 1.96 Å
Volume 70.5 Å³ per formula unit, formation energy -1128 kJ/mol

* * *

Crystal structures of MgFe2O4 (±7 meV/atom)

1) P1, 72.6 Å³ per formula unit, relative energy 7 meV/atom
   Mg: 4 to 6 O at 1.94–2.09 Å
   Fe: 4 to 6 O at 1.87–2.07 Å
   O: 1 to 4 Fe at 1.87–2.07 Å, 0 to 3 Mg at 1.94–2.09 Å
2) C2/m, 78.8 Å³ per formula unit, relative energy 126 meV/atom
   Mg: 5 O at 2.02–2.07 Å
   Fe: 5 to 6 O at 1.86–2.15 Å
   O: 2 to 3 Fe at 1.86–2.15 Å, 0 to 2 Mg at 2.02–2.07 Å
3) P4_122, 72.5 Å³ per formula unit, relative energy 0 meV/atom
   Mg: 6 O at 2.05–2.08 Å
   Fe: 4 to 6 O at 1.88–2.04 Å
   O: 2 to 3 Fe at 1.88–2.04 Å, 1 to 2 Mg at 2.05–2.08 Å
4) Cmcm, 66.9 Å³ per formula unit, relative energy 78 meV/atom
   Mg: 6 O at 2.04–2.22 Å
   Fe: 6 O at 1.93–2.07 Å
   O: 2 to 4 Fe at 1.93–2.07 Å, 0 to 2 Mg at 2.04–2.22 Å
5) Cm, 72.7 Å³ per formula unit, relative energy 8 meV/atom
   Mg: 4 to 6 O at 1.94–2.08 Å
   Fe: 4 to 6 O at 1.87–2.08 Å
   O: 0 to 2 Mg at 1.94–2.08 Å, 2 to 4 Fe at 1.87–2.08 Å
6) Cm, 73.0 Å³ per formula unit, relative energy 12 meV/atom
   Mg: 4 to 6 O at 1.95–2.08 Å
   Fe: 4 to 6 O at 1.87–2.08 Å
   O: 0 to 2 Mg at 1.95–2.08 Å, 2 to 4 Fe at 1.87–2.08 Å

* * *

Isostructural Mg6EFe, E = V, Co, Ni and Zn, Amm2 (No. 38) (±0.05 eV/atom)

Mg6VFe: a 4.767 Å; b 5.981 Å; c 10.832 Å; volume per formula unit 154.4 Å³; shortest distance from E 2.71 Å; energy of formation 0.243 eV/atom. Mg6CoFe: a 4.709 Å; b 5.932 Å; c 10.614 Å; volume per formula unit 148.2 Å³; shortest distance from E 2.69 Å; energy of formation 0.206 eV/atom. Mg6NiFe: a 4.740 Å; b 5.931 Å; c 10.526 Å; volume per formula unit 148.0 Å³; shortest distance from E 2.75 Å; energy of formation 0.162 eV/atom. Mg6ZnFe: a 4.834 Å; b 6.132 Å; c 10.506 Å; volume per formula unit 155.7 Å³; shortest distance from E 2.85 Å; energy of formation 0.133 eV/atom.

* * *

Crystal structures of Mg3FeO4 (±1.2 kcal/mol)

1) R-3m, 74.8 Å³ per formula unit, energy above the lowest 0.1 kcal/mol; a = 2.972 Å, c = 29.336 Å
   Mg (0.333, 0.667, 0.167): 6 O at 2.10 Å
   Mg (0.000, 0.000, 0.249): 6 O at 2.09 Å
   Fe (0.000, 0.000, 0.000): 6 O at 2.15 Å
   O (0.333, 0.667, 0.044): 3 Mg at 2.09 Å, 3 Fe at 2.15 Å
   O (0.000, 0.000, 0.126): 6 Mg at 2.10 Å

2) C2/c, 74.9 Å³ per formula unit, energy above the lowest 0.0 kcal/mol; a = 19.638 Å, b = 2.973 Å, c = 5.157 Å, β = 95.5 °
   Mg (0.000, 0.249, 0.250): 6 O at 2.10 Å
   Mg (0.877, 0.255, 0.872): 6 O at 2.07–2.11 Å
   Fe (0.750, 0.750, 0.000): 6 O at 2.10–2.19 Å
   O (0.184, 0.234, 0.318): 3 Mg at 2.07–2.11 Å, 3 Fe at 2.10–2.19 Å
   O (0.062, 0.251, 0.939): 6 Mg at 2.09–2.11 Å

3) Pm-3m, 75.2 Å³ per formula unit, energy above the lowest 1.5 kcal/mol; a = 4.221 Å
   Mg (0.000, 0.500, 0.500): 6 O at 2.11 Å
   Fe (0.000, 0.000, 0.000): 6 O at 2.11 Å
   O (0.500, 0.000, 0.000): 4 Mg at 2.11 Å, 2 Fe at 2.11 Å
   O (0.500, 0.500, 0.500): 6 Mg at 2.11 Å

* * *

Relaxed crystal structures (±5 kJ/mol per atom)

### Mg14VFe
Space group Amm2 (No. 38), 32 atoms in the conventional cell
Cell: a = 9.993 Å, b = 6.188 Å, c = 10.866 Å
Mg ×2 at 0.0000 0.5000 0.6661; neighbours 12 Mg at 3.09–3.19 Å
Mg ×2 at 0.0000 0.0000 0.6655; neighbours 12 Mg at 3.09–3.20 Å
Mg ×4 at 0.5000 0.7480 0.4157; neighbours 8 Mg at 2.98–3.12 Å, 2 V at 3.07–3.18 Å, 2 Fe at 3.09–3.16 Å
Mg ×4 at 0.0000 0.7506 0.4177; neighbours 12 Mg at 3.09–3.23 Å
Mg ×8 at 0.2662 0.7486 0.5864; neighbours 1 Fe at 2.94 Å, 1 V at 2.95 Å, 10 Mg at 2.98–3.23 Å
Mg ×4 at 0.2595 0.0000 0.3278; neighbours 1 Fe at 2.95 Å, 11 Mg at 3.02–3.21 Å
Mg ×4 at 0.2536 0.5000 0.3290; neighbours 1 V at 3.00 Å, 11 Mg at 3.05–3.19 Å
V ×2 at 0.5000 0.0000 0.6706; neighbours 10 Mg at 2.95–3.18 Å, 2 Fe at 3.09 Å
Fe ×2 at 0.5000 0.5000 0.6704; neighbours 10 Mg at 2.94–3.16 Å, 2 V at 3.09 Å
Volume 336.0 Å³ per formula unit, formation energy 218 kJ/mol

---

### Mg6WFe
Space group Amm2 (No. 38), 16 atoms in the conventional cell
Cell: a = 4.720 Å, b = 5.885 Å, c = 10.740 Å
Mg ×4 at 0.5000 0.2617 0.0815; neighbours 2 Fe at 2.78–3.34 Å, 8 Mg at 2.80–3.08 Å, 2 W at 2.98 Å
Mg ×2 at 0.5000 0.0000 0.3272; neighbours 10 Mg at 2.90–3.07 Å, 2 Fe at 2.95 Å
Mg ×4 at 0.0000 0.7431 0.4227; neighbours 8 Mg at 2.86–3.11 Å, 2 W at 2.89–3.23 Å, 2 Fe at 3.03 Å
Mg ×2 at 0.0000 0.0000 0.1701; neighbours 10 Mg at 2.90–3.11 Å, 2 W at 2.95 Å
Fe ×2 at 0.5000 0.5000 0.3053; neighbours 2 W at 2.67 Å, 10 Mg at 2.78–3.34 Å
W ×2 at 0.0000 0.5000 0.1888; neighbours 2 Fe at 2.67 Å, 10 Mg at 2.89–3.23 Å
Volume 149.2 Å³ per formula unit, formation energy 268 kJ/mol

---

### Mg6WFe
Space group Amm2 (No. 38), 16 atoms in the conventional cell
Cell: a = 4.817 Å, b = 5.821 Å, c = 10.651 Å
Mg ×4 at 0.5000 0.2506 0.4233; neighbours 8 Mg at 2.90–3.04 Å, 2 Fe at 2.99–3.07 Å, 2 W at 3.02–3.05 Å
Mg ×4 at 0.0000 0.7444 0.0863; neighbours 8 Mg at 2.84–3.21 Å, 2 W at 2.95 Å, 2 Fe at 2.97 Å
Mg ×2 at 0.0000 0.0000 0.3159; neighbours 10 Mg at 2.86–3.21 Å, 2 Fe at 2.87 Å
Mg ×2 at 0.0000 0.5000 0.3211; neighbours 2 W at 2.87 Å, 10 Mg at 2.88–3.19 Å
Fe ×2 at 0.5000 0.0000 0.1692; neighbours 10 Mg at 2.87–3.07 Å, 2 W at 2.91 Å
W ×2 at 0.5000 0.5000 0.1745; neighbours 10 Mg at 2.87–3.05 Å, 2 Fe at 2.91 Å
Volume 149.3 Å³ per formula unit, formation energy 310 kJ/mol

---

### Mg14WFe
Space group Pm (No. 6), 16 atoms in the conventional cell
Cell: a = 6.180 Å, b = 9.918 Å, c = 6.220 Å, β = 119.32 °
Mg ×1 at 0.3277 0.5000 0.1613; neighbours 12 Mg at 3.08–3.26 Å
Mg ×1 at 0.3296 0.5000 0.6626; neighbours 12 Mg at 3.06–3.27 Å
Mg ×1 at 0.8120 0.0000 0.1466; neighbours 8 Mg at 2.98–3.12 Å, 2 Fe at 3.07–3.18 Å, 2 W at 3.12–3.18 Å
Mg ×1 at 0.8284 0.5000 0.1642; neighbours 12 Mg at 3.09–3.17 Å
Mg ×1 at 0.8401 0.0000 0.6607; neighbours 8 Mg at 2.89–3.12 Å, 2 Fe at 2.91–3.39 Å, 2 W at 2.95–3.24 Å
Mg ×1 at 0.8369 0.5000 0.6673; neighbours 12 Mg at 3.06–3.37 Å
Mg ×2 at 0.1636 0.7624 0.3345; neighbours 1 Fe at 2.81 Å, 1 W at 2.84 Å, 10 Mg at 3.03–3.18 Å
Mg ×2 at 0.1916 0.7801 0.8463; neighbours 10 Mg at 2.89–3.37 Å, 1 W at 2.98 Å, 1 Fe at 3.03 Å
Mg ×2 at 0.6551 0.7588 0.3353; neighbours 1 Fe at 2.93 Å, 11 Mg at 2.98–3.29 Å
Mg ×2 at 0.6576 0.7569 0.8246; neighbours 1 W at 2.96 Å, 11 Mg at 2.96–3.24 Å
Fe ×1 at 0.3447 0.0000 0.2325; neighbours 2 W at 2.43–3.79 Å, 10 Mg at 2.81–3.39 Å
W ×1 at 0.3452 0.0000 0.6233; neighbours 2 Fe at 2.43–3.79 Å, 10 Mg at 2.84–3.24 Å
Volume 332.4 Å³ per formula unit, formation energy 303 kJ/mol

---

### Mg6FeZn
Space group Amm2 (No. 38), 16 atoms in the conventional cell
Cell: a = 4.818 Å, b = 6.128 Å, c = 10.540 Å
Mg ×4 at 0.5000 0.2488 0.0834; neighbours 8 Mg at 3.00–3.08 Å, 2 Fe at 3.03–3.07 Å, 2 Zn at 3.04 Å
Mg ×4 at 0.0000 0.2554 0.9123; neighbours 8 Mg at 2.93–3.17 Å, 2 Fe at 2.96 Å, 2 Zn at 2.99 Å
Mg ×2 at 0.0000 0.5000 0.1710; neighbours 2 Zn at 2.96 Å, 10 Mg at 2.99–3.11 Å
Mg ×2 at 0.0000 0.5000 0.6735; neighbours 2 Fe at 2.93 Å, 10 Mg at 2.93–3.17 Å
Zn ×2 at 0.5000 0.5000 0.3335; neighbours 10 Mg at 2.96–3.05 Å, 2 Fe at 3.06 Å
Fe ×2 at 0.5000 0.5000 0.8316; neighbours 10 Mg at 2.93–3.07 Å, 2 Zn at 3.06 Å
Volume 155.6 Å³ per formula unit, formation energy 106 kJ/mol

---

### Mg6ZrFe
Space group Amm2 (No. 38), 16 atoms in the conventional cell
Cell: a = 4.860 Å, b = 6.127 Å, c = 11.110 Å
Mg ×4 at 0.5000 0.2582 0.0760; neighbours 8 Mg at 2.96–3.27 Å, 2 Zr at 3.02–3.33 Å, 2 Fe at 3.09 Å
Mg ×2 at 0.5000 0.0000 0.3341; neighbours 10 Mg at 3.01–3.27 Å, 2 Zr at 3.07 Å
Mg ×4 at 0.0000 0.7434 0.4211; neighbours 8 Mg at 2.98–3.18 Å, 2 Fe at 3.01–3.33 Å, 2 Zr at 3.09 Å
Mg ×2 at 0.0000 0.0000 0.1735; neighbours 10 Mg at 3.01–3.18 Å, 2 Fe at 3.07 Å
Zr ×2 at 0.5000 0.5000 0.3127; neighbours 2 Fe at 2.81 Å, 10 Mg at 3.02–3.33 Å
Fe ×2 at 0.0000 0.5000 0.1852; neighbours 2 Zr at 2.81 Å, 10 Mg at 3.01–3.33 Å
Volume 165.4 Å³ per formula unit, formation energy 118 kJ/mol